Relaxed crystal structure (computed, machine-learned potential, ±0.07 eV per atom)

### UPdSb2
Space group P4/nmm (No. 129), 8 atoms in the conventional cell, origin choice 2
Cell: a = 4.320 Å, c = 9.594 Å
U ×2 at 0.7500 0.7500 0.7481; neighbours 9 Sb at 3.14–4.04 Å, 4 Pd at 3.21 Å, 4 U at 4.32 Å
Sb ×2 at 0.7500 0.7500 0.3266; neighbours 4 Pd at 2.73 Å, 5 U at 3.14–4.04 Å
Sb ×2 at 0.7500 0.2500 0.0000; neighbours 4 Sb at 3.05 Å, 4 U at 3.24 Å
Pd ×2 at 0.7500 0.2500 0.5000; neighbours 4 Sb at 2.73 Å, 4 Pd at 3.05 Å, 4 U at 3.21 Å
Volume 89.5 Å³ per formula unit, formation energy -2.88 eV per formula unit